## Crystal structures (calculated, ±5 kJ/mol per atom)

### Ba2PdTl
Space group Fm-3m (No. 225), 16 atoms in the conventional cell
Cell: a = 8.048 Å
Ba ×8 at 0.2500 0.2500 0.2500; neighbours 4 Pd at 3.49 Å, 4 Tl at 3.49 Å, 6 Ba at 4.02 Å
Tl ×4 at 0.5000 0.5000 0.0000; neighbours 8 Ba at 3.49 Å
Pd ×4 at 0.0000 0.0000 0.5000; neighbours 8 Ba at 3.49 Å
Volume 130.3 Å³ per formula unit, formation energy -150 kJ/mol
Same arrangement of atoms: La2CdHg, Pr2CdTl, Sc2CuGa, Pr2CdHg

### CuU2Si2O18
Space group P-1 (No. 2), 23 atoms in the conventional cell
Cell: a = 6.763 Å, b = 6.924 Å, c = 6.935 Å, α = 87.52 °, β = 88.10 °, γ = 73.26 °
U ×2 at 0.6366 0.0227 0.2547; neighbours 7 O at 1.80–2.67 Å
Cu ×1 at 0.5000 0.5000 0.5000; neighbours 4 O at 1.95–1.98 Å
Si ×2 at 0.7909 0.0853 0.7373; neighbours 4 O at 1.59–1.72 Å
O ×2 at 0.5622 0.2998 0.3003; neighbours 1 U at 1.88 Å, 1 Cu at 1.95 Å
O ×2 at 0.3054 0.2470 0.7467; neighbours 1 U at 1.80 Å
O ×2 at 0.6811 0.9792 0.5834; neighbours 1 Si at 1.63 Å, 2 U at 2.31–2.39 Å
O ×2 at 0.6647 0.0623 0.9326; neighbours 1 Si at 1.60 Å, 2 U at 2.25–2.67 Å
O ×2 at 0.7302 0.3337 0.6592; neighbours 1 Si at 1.72 Å, 1 Cu at 1.98 Å
O ×2 at 0.0353 0.9994 0.7442; neighbours 1 Si at 1.59 Å, 1 U at 2.18 Å
O ×2 at 0.9365 0.3998 0.3624; neighbours 1 O at 1.19 Å
O ×2 at 0.9645 0.3213 0.5185; neighbours 1 O at 1.19 Å
O ×2 at 0.0664 0.5344 0.0259; neighbours 1 O at 1.20 Å
Volume 310.6 Å³ per formula unit, formation energy -4078 kJ/mol

### MgV8O8F8
Space group P1 (No. 1), 25 atoms in the conventional cell
Cell: a = 4.873 Å, b = 5.552 Å, c = 10.135 Å, α = 96.53 °, β = 90.83 °, γ = 92.46 °
Mg ×1 at 0.4960 0.1319 0.8522; neighbours 3 O at 1.89–1.99 Å, 3 F at 1.91–2.25 Å
V ×1 at 0.4834 0.7001 0.7185; neighbours 3 O at 1.97–2.14 Å, 3 F at 2.03–2.27 Å
V ×1 at 0.4897 0.5446 0.0155; neighbours 4 O at 1.89–2.27 Å, 2 F at 2.04 Å
V ×1 at 0.5182 0.2611 0.2626; neighbours 3 O at 1.87–2.01 Å, 3 F at 2.03–2.17 Å
V ×1 at 0.4937 0.9954 0.4945; neighbours 4 O at 1.94–2.02 Å, 2 F at 2.11 Å
V ×1 at 0.9842 0.2573 0.7531; neighbours 3 O at 1.90–2.00 Å, 3 F at 2.00–2.11 Å
V ×1 at 0.0178 0.7575 0.2372; neighbours 3 O at 1.88–2.02 Å, 3 F at 2.04–2.10 Å
V ×1 at 0.0033 0.4974 0.4881; neighbours 2 O at 1.86–1.93 Å, 4 F at 2.02–2.06 Å
V ×1 at 0.9924 0.0124 0.0028; neighbours 4 F at 2.03–2.11 Å, 2 O at 2.06–2.11 Å
O ×1 at 0.8173 0.3049 0.9220; neighbours 1 Mg at 1.89 Å, 3 V at 1.90–2.27 Å
O ×1 at 0.6832 0.5424 0.1785; neighbours 3 V at 1.89–2.02 Å
O ×1 at 0.6889 0.2872 0.4303; neighbours 3 V at 1.87–2.02 Å
O ×1 at 0.6683 0.0406 0.6776; neighbours 1 Mg at 1.99 Å, 3 V at 2.00–2.14 Å
O ×1 at 0.3009 0.7065 0.5441; neighbours 3 V at 1.86–1.97 Å
O ×1 at 0.3093 0.9830 0.3181; neighbours 3 V at 1.95–1.98 Å
O ×1 at 0.3231 0.4319 0.8239; neighbours 1 Mg at 1.95 Å, 3 V at 1.96–2.11 Å
O ×1 at 0.1817 0.7234 0.0700; neighbours 3 V at 1.88–2.06 Å
F ×1 at 0.8181 0.7821 0.4203; neighbours 3 V at 2.03–2.11 Å
F ×1 at 0.8417 0.5401 0.6721; neighbours 3 V at 2.00–2.03 Å
F ×1 at 0.8161 0.0476 0.1834; neighbours 3 V at 2.03–2.04 Å
F ×1 at 0.6400 0.8275 0.9212; neighbours 3 V at 2.04–2.21 Å, 1 Mg at 2.05 Å
F ×1 at 0.3481 0.2105 0.0613; neighbours 3 V at 2.06–2.17 Å, 1 Mg at 2.25 Å
F ×1 at 0.1784 0.4615 0.3077; neighbours 3 V at 2.02–2.06 Å
F ×1 at 0.1612 0.9454 0.8121; neighbours 1 Mg at 1.91 Å, 3 V at 2.11–2.27 Å
F ×1 at 0.1756 0.2161 0.5705; neighbours 3 V at 2.06–2.12 Å
Volume 272.1 Å³ per formula unit, formation energy -6472 kJ/mol

### Na4SiO4
Space group P-1 (No. 2), 18 atoms in the conventional cell
Cell: a = 5.541 Å, b = 5.549 Å, c = 8.377 Å, α = 71.77 °, β = 80.92 °, γ = 67.56 °
Na ×2 at 0.7675 0.0185 0.9375; neighbours 5 O at 2.30–2.44 Å
Na ×2 at 0.2651 0.5470 0.8912; neighbours 5 O at 2.32–2.45 Å
Na ×2 at 0.2342 0.0988 0.6704; neighbours 5 O at 2.31–2.85 Å
Na ×2 at 0.2567 0.7359 0.4826; neighbours 4 O at 2.25–2.30 Å
Si ×2 at 0.7758 0.6571 0.7477; neighbours 4 O at 1.63–1.65 Å
O ×2 at 0.0418 0.6495 0.1476; neighbours 1 Si at 1.65 Å, 5 Na at 2.33–2.45 Å
O ×2 at 0.4640 0.2090 0.1264; neighbours 1 Si at 1.65 Å, 5 Na at 2.30–2.35 Å
O ×2 at 0.0420 0.1528 0.3060; neighbours 1 Si at 1.65 Å, 5 Na at 2.29–2.44 Å
O ×2 at 0.3518 0.3479 0.4134; neighbours 1 Si at 1.63 Å, 4 Na at 2.25–2.85 Å
Volume 113.0 Å³ per formula unit, formation energy -2074 kJ/mol

### Na3ScN2
Space group Ia-3 (No. 206), 96 atoms in the conventional cell
Cell: a = 11.094 Å
Na ×48 at 0.1047 0.1584 0.3730; neighbours 4 N at 2.45–2.67 Å
Sc ×16 at 0.1118 0.1118 0.1118; neighbours 4 N at 2.15–2.19 Å
N ×8 at 0.5000 0.5000 0.5000; neighbours 2 Sc at 2.15 Å, 6 Na at 2.53 Å
N ×24 at 0.2500 0.1976 0.0000; neighbours 2 Sc at 2.19 Å, 6 Na at 2.45–2.67 Å
Volume 85.3 Å³ per formula unit, formation energy -297 kJ/mol
Same arrangement of atoms: Na3GaN2, Na3AlN2, Na3YN2, Na3TiN2

### C4H12N2O5S2
Space group P2/c (No. 13), 200 atoms in the conventional cell
Cell: a = 9.180 Å, b = 7.450 Å, c = 28.418 Å, β = 107.36 °
H ×4 at 0.3016 0.7641 0.3605; neighbours 1 C at 1.09 Å
H ×4 at 0.4491 0.6269 0.4003; neighbours 1 C at 1.09 Å
H ×4 at 0.2944 0.5249 0.3551; neighbours 1 C at 1.09 Å
H ×4 at 0.3916 0.4406 0.4616; neighbours 1 C at 1.08 Å
H ×4 at 0.2023 0.4365 0.4673; neighbours 1 C at 1.08 Å
H ×4 at 0.2373 0.3442 0.4141; neighbours 1 C at 1.09 Å
H ×4 at 0.0067 0.6235 0.4145; neighbours 1 C at 1.08 Å
H ×4 at 0.0513 0.7688 0.3700; neighbours 1 C at 1.09 Å
H ×4 at 0.0462 0.5302 0.3619; neighbours 1 C at 1.09 Å
H ×4 at 0.4035 0.0103 0.5506; neighbours 1 C at 1.09 Å
H ×4 at 0.4329 0.0580 0.6142; neighbours 1 C at 1.09 Å
H ×4 at 0.4917 0.8464 0.5961; neighbours 1 C at 1.09 Å
H ×4 at 0.2860 0.9229 0.6589; neighbours 1 C at 1.09 Å
H ×4 at 0.1455 0.7587 0.6316; neighbours 1 C at 1.09 Å
H ×4 at 0.3440 0.7048 0.6444; neighbours 1 C at 1.09 Å
H ×4 at 0.1335 0.0739 0.5329; neighbours 1 C at 1.09 Å
H ×4 at 0.0269 0.9672 0.5685; neighbours 1 C at 1.09 Å
H ×4 at 0.1705 0.1282 0.5968; neighbours 1 C at 1.09 Å
H ×4 at 0.6230 0.2210 0.1949; neighbours 1 C at 1.09 Å
H ×4 at 0.5851 0.0150 0.2223; neighbours 1 C at 1.09 Å
H ×4 at 0.7222 0.1712 0.2574; neighbours 1 C at 1.09 Å
H ×4 at 0.7613 0.3555 0.7281; neighbours 1 C at 1.09 Å
H ×4 at 0.9133 0.4800 0.7686; neighbours 1 C at 1.08 Å
H ×4 at 0.8628 0.2625 0.7865; neighbours 1 C at 1.09 Å
C ×4 at 0.3286 0.6375 0.3802; neighbours 3 H at 1.09 Å, 1 N at 1.50 Å
C ×4 at 0.2706 0.4479 0.4421; neighbours 3 H at 1.08 Å, 1 N at 1.49 Å
C ×4 at 0.0715 0.6395 0.3885; neighbours 3 H at 1.08 Å, 1 N at 1.50 Å
C ×4 at 0.4080 0.9536 0.5862; neighbours 3 H at 1.09 Å, 1 N at 1.49 Å
C ×4 at 0.2581 0.8095 0.6338; neighbours 3 H at 1.09 Å, 1 N at 1.50 Å
C ×4 at 0.1365 0.0236 0.5690; neighbours 3 H at 1.09 Å, 1 N at 1.49 Å
C ×4 at 0.6704 0.1142 0.2210; neighbours 3 H at 1.09 Å, 1 O at 1.45 Å
C ×4 at 0.8216 0.3854 0.7664; neighbours 3 H at 1.08 Å, 1 O at 1.45 Å
S ×4 at 0.9226 0.1296 0.1995; neighbours 3 O at 1.43–1.58 Å, 1 N at 1.58 Å
S ×4 at 0.2961 0.8073 0.4594; neighbours 2 O at 1.42 Å, 2 N at 1.57–1.81 Å
S ×4 at 0.2069 0.6938 0.5410; neighbours 2 O at 1.42 Å, 2 N at 1.57–1.82 Å
S ×4 at 0.5889 0.3652 0.7989; neighbours 3 O at 1.43–1.57 Å, 1 N at 1.58 Å
N ×4 at 0.2376 0.6240 0.4159; neighbours 3 C at 1.49 Å, 1 S at 1.81 Å
N ×4 at 0.2549 0.8802 0.5840; neighbours 3 C at 1.49 Å, 1 S at 1.82 Å
N ×4 at 0.1803 0.7909 0.4901; neighbours 2 S at 1.57 Å
N ×2 at 0.0000 0.2273 0.2500; neighbours 2 S at 1.58 Å
N ×2 at 0.5000 0.2639 0.7500; neighbours 2 S at 1.58 Å
O ×4 at 0.4517 0.7677 0.4845; neighbours 1 S at 1.42 Å
O ×4 at 0.2588 0.9620 0.4289; neighbours 1 S at 1.42 Å
O ×4 at 0.2156 0.0155 0.2943; neighbours 1 C at 1.45 Å, 1 S at 1.58 Å
O ×4 at 0.3360 0.5789 0.5568; neighbours 1 S at 1.42 Å
O ×4 at 0.1383 0.2702 0.3355; neighbours 1 S at 1.44 Å
O ×4 at 0.0633 0.6378 0.5453; neighbours 1 S at 1.42 Å
O ×4 at 0.0163 0.9983 0.1858; neighbours 1 S at 1.43 Å
O ×4 at 0.6588 0.2281 0.8339; neighbours 1 S at 1.44 Å
O ×4 at 0.5002 0.4971 0.8147; neighbours 1 S at 1.43 Å
O ×4 at 0.7196 0.4798 0.7881; neighbours 1 C at 1.45 Å, 1 S at 1.57 Å
Volume 231.9 Å³ per formula unit, formation energy -1073 kJ/mol

### LiMg14V
Space group Amm2 (No. 38), 32 atoms in the conventional cell
Cell: a = 10.081 Å, b = 6.358 Å, c = 10.900 Å
Li ×2 at 0.0000 0.0000 0.8341; neighbours 10 Mg at 3.03–3.16 Å, 2 V at 3.18 Å
Mg ×2 at 0.5000 0.5000 0.8345; neighbours 12 Mg at 3.14–3.18 Å
Mg ×2 at 0.5000 0.0000 0.8349; neighbours 12 Mg at 3.13–3.19 Å
Mg ×4 at 0.0000 0.2511 0.5846; neighbours 8 Mg at 3.06–3.19 Å, 2 V at 3.15 Å, 2 Li at 3.15 Å
Mg ×4 at 0.5000 0.2511 0.5830; neighbours 12 Mg at 3.13–3.20 Å
Mg ×8 at 0.2405 0.2470 0.4134; neighbours 1 V at 3.01 Å, 1 Li at 3.03 Å, 10 Mg at 3.06–3.22 Å
Mg ×4 at 0.2437 0.5000 0.6697; neighbours 1 V at 3.04 Å, 11 Mg at 3.07–3.22 Å
Mg ×4 at 0.2484 0.0000 0.6668; neighbours 1 Li at 3.10 Å, 11 Mg at 3.10–3.18 Å
V ×2 at 0.0000 0.5000 0.8343; neighbours 10 Mg at 3.01–3.16 Å, 2 Li at 3.18 Å
Volume 349.3 Å³ per formula unit, formation energy 123 kJ/mol

### YAgCd2
Space group I4/mmm (No. 139), 8 atoms in the conventional cell
Cell: a = 4.928 Å, c = 6.934 Å
Y ×2 at 0.0000 0.0000 0.0000; neighbours 8 Cd at 3.01 Å, 6 Ag at 3.47–3.48 Å
Cd ×4 at 0.5000 0.0000 0.2500; neighbours 4 Ag at 3.01 Å, 4 Y at 3.01 Å, 6 Cd at 3.47–3.48 Å
Ag ×2 at 0.0000 0.0000 0.5000; neighbours 8 Cd at 3.01 Å, 6 Y at 3.47–3.48 Å
Volume 84.2 Å³ per formula unit, formation energy -99 kJ/mol
Same arrangement of atoms: ScHfRh2, HfCuAu2, ZrCuAu2

* * *

## Crystal structures (±0.05 eV/atom)

### SmTl
Space group Pm-3m (No. 221), 2 atoms in the conventional cell
Cell: a = 3.813 Å
Sm ×1 at 0.5000 0.5000 0.5000; neighbours 8 Tl at 3.30 Å, 6 Sm at 3.81 Å
Tl ×1 at 0.0000 0.0000 0.0000; neighbours 8 Sm at 3.30 Å
Volume 55.4 Å³ per formula unit, formation energy -0.573 eV/atom

### Ce3RuSn6
Space group Cmcm (No. 63), 40 atoms in the conventional cell
Cell: a = 4.639 Å, b = 16.726 Å, c = 13.178 Å
Ce ×4 at 0.5000 0.3979 0.7500; neighbours 10 Sn at 3.19–3.38 Å, 1 Ru at 3.36 Å, 6 Ce at 3.97–4.64 Å
Ce ×8 at 0.0000 0.1011 0.9055; neighbours 10 Sn at 3.21–3.68 Å, 2 Ru at 3.49 Å, 6 Ce at 3.97–4.64 Å
Sn ×8 at 0.5000 0.0690 0.4231; neighbours 2 Sn at 2.93–3.07 Å, 6 Ce at 3.28–3.68 Å
Sn ×4 at 0.5000 0.0409 0.7500; neighbours 1 Ru at 2.61 Å, 2 Sn at 2.93 Å, 6 Ce at 3.25–3.33 Å
Sn ×8 at 0.5000 0.2559 0.9326; neighbours 1 Ru at 2.60 Å, 4 Sn at 2.93–3.35 Å, 4 Ce at 3.21–3.49 Å
Sn ×4 at 0.0000 0.2671 0.7500; neighbours 2 Ru at 2.60 Å, 4 Ce at 3.19–3.45 Å, 4 Sn at 3.35 Å
Ru ×4 at 0.5000 0.1970 0.7500; neighbours 5 Sn at 2.60 Å, 5 Ce at 3.36–3.49 Å
Volume 255.6 Å³ per formula unit, formation energy -0.751 eV/atom

### Ba18Pr9Sn4Sb5O54
Space group Cm (No. 8), 180 atoms in the conventional cell
Cell: a = 10.410 Å, b = 6.005 Å, c = 44.450 Å, β = 90.33 °
Ba: neighbours 12 O at 2.69–3.51 Å
Pr: neighbours 6 O at 2.18–2.33 Å
Sn: neighbours 6 O at 2.01–2.16 Å
Sb: neighbours 6 O at 1.96–2.04 Å
O: neighbours 0 to 1 Sb at 1.96–2.04 Å, 0 to 2 Pr at 2.18–2.33 Å, 4 Ba at 2.69–3.51 Å, 0 to 1 Sn at 2.01–2.16 Å
Volume 1389.3 Å³ per formula unit, formation energy -2.945 eV/atom

### Li3Bi2P3O12
Space group C2 (No. 5), 80 atoms in the conventional cell
Cell: a = 14.450 Å, b = 9.376 Å, c = 8.494 Å, β = 119.26 °
Li ×4 at 0.7512 0.2498 0.7522; neighbours 6 O at 2.07–2.31 Å
Li ×4 at 0.1753 0.5421 0.3832; neighbours 4 O at 1.85–2.19 Å
Li ×4 at 0.1751 0.4586 0.8823; neighbours 4 O at 1.85–2.20 Å
Bi ×4 at 0.1025 0.7627 0.9206; neighbours 6 O at 2.22–2.51 Å
Bi ×4 at 0.1026 0.2375 0.4208; neighbours 6 O at 2.22–2.50 Å
P ×4 at 0.3159 0.5765 0.1866; neighbours 4 O at 1.51–1.56 Å
P ×2 at 0.0000 0.4131 0.0000; neighbours 4 O at 1.53–1.55 Å
P ×4 at 0.3160 0.4235 0.6867; neighbours 4 O at 1.51–1.56 Å
P ×2 at 0.0000 0.5868 0.5000; neighbours 4 O at 1.53–1.55 Å
O ×4 at 0.2639 0.3891 0.8003; neighbours 1 P at 1.52 Å, 1 Li at 1.85 Å, 1 Bi at 2.51 Å
O ×4 at 0.0710 0.8706 0.2234; neighbours 1 P at 1.51 Å, 1 Bi at 2.41 Å
O ×4 at 0.2515 0.6437 0.9946; neighbours 1 P at 1.56 Å, 2 Li at 2.03–2.29 Å, 1 Bi at 2.22 Å
O ×4 at 0.2638 0.6112 0.3001; neighbours 1 P at 1.52 Å, 1 Li at 1.85 Å, 1 Bi at 2.50 Å
O ×4 at 0.3065 0.5879 0.6543; neighbours 1 P at 1.56 Å, 2 Li at 2.07–2.19 Å, 1 Bi at 2.22 Å
O ×4 at 0.9351 0.5046 0.0594; neighbours 1 P at 1.53 Å, 1 Li at 1.93 Å, 1 Bi at 2.50 Å
O ×4 at 0.3064 0.4122 0.1542; neighbours 1 P at 1.56 Å, 2 Li at 2.07–2.20 Å, 1 Bi at 2.22 Å
O ×4 at 0.0801 0.3188 0.1587; neighbours 1 P at 1.55 Å, 1 Bi at 2.22 Å, 1 Li at 2.27 Å
O ×4 at 0.2514 0.3564 0.4947; neighbours 1 P at 1.56 Å, 2 Li at 2.03–2.31 Å, 1 Bi at 2.22 Å
O ×4 at 0.0711 0.1294 0.7234; neighbours 1 P at 1.51 Å, 1 Bi at 2.41 Å
O ×4 at 0.0800 0.6809 0.6588; neighbours 1 P at 1.55 Å, 1 Bi at 2.22 Å, 1 Li at 2.29 Å
O ×4 at 0.9349 0.4952 0.5591; neighbours 1 P at 1.53 Å, 1 Li at 1.93 Å, 1 Bi at 2.50 Å
Volume 251.0 Å³ per formula unit, formation energy -2.254 eV/atom